## Relaxed crystal structure (calculated, ±3 kJ/mol per atom)

### NaMn2Si3O9
Space group P1 (No. 1), 30 atoms in the conventional cell
Cell: a = 6.439 Å, b = 7.138 Å, c = 7.342 Å, α = 80.69 °, β = 87.51 °, γ = 88.65 °
Na ×1 at 0.6168 0.7239 0.5837
Na ×1 at 0.3758 0.2853 0.4092
Mn ×1 at 0.8593 0.4305 0.8529
Mn ×1 at 0.1549 0.6214 0.1187
Mn ×1 at 0.8655 0.9457 0.8318
Mn ×1 at 0.1248 0.0713 0.1579
Si ×1 at 0.6572 0.5928 0.2084
Si ×1 at 0.3493 0.4016 0.7768
Si ×1 at 0.6401 0.0285 0.2202
Si ×1 at 0.3568 0.9688 0.7945
Si ×1 at 0.8535 0.2579 0.4614
Si ×1 at 0.1413 0.7335 0.5423
O ×1 at 0.8899 0.2365 0.6818
O ×1 at 0.1055 0.7940 0.3260
O ×1 at 0.0608 0.2312 0.3363
O ×1 at 0.9389 0.7108 0.6800
O ×1 at 0.4355 0.5228 0.1761
O ×1 at 0.5759 0.4651 0.8181
O ×1 at 0.4145 0.1071 0.1616
O ×1 at 0.5705 0.8767 0.8570
O ×1 at 0.8426 0.5802 0.0526
O ×1 at 0.1514 0.4078 0.9217
O ×1 at 0.8359 0.0995 0.0775
O ×1 at 0.1661 0.9224 0.9520
O ×1 at 0.7425 0.4639 0.4007
O ×1 at 0.2835 0.5364 0.5816
O ×1 at 0.6881 0.0984 0.4195
O ×1 at 0.2884 0.8921 0.6081
O ×1 at 0.6483 0.8009 0.2709
O ×1 at 0.3665 0.1934 0.7205
Volume 166.3 Å³ per formula unit, formation energy -3968 kJ/mol